## Relaxed crystal structure (computed, ±0.03 eV/atom)

### BaYSnSbO6
Space group F-43m (No. 216), 40 atoms in the conventional cell
Cell: a = 8.322 Å
Ba ×4 at 0.2500 0.2500 0.7500; neighbours 12 O at 2.94 Å
Y ×4 at 0.5000 0.5000 0.5000; neighbours 6 O at 2.19 Å
Sn ×4 at 0.2500 0.2500 0.2500
Sb ×4 at 0.5000 0.0000 0.5000; neighbours 6 O at 1.97 Å
O ×24 at 0.2363 0.5000 0.5000; neighbours 1 Sb at 1.97 Å, 1 Y at 2.19 Å, 2 Ba at 2.94 Å
Volume 144.1 Å³ per formula unit, formation energy −2.501 eV/atom

---

## Relaxed crystal structures (±0.04 eV/atom)

BaYMn4O7
Space group Cc (No. 9), 52 atoms in the conventional cell
Cell: a = 6.370 Å, b = 11.123 Å, c = 10.423 Å, β = 92.38 °
Ba ×4 at 0.5139 0.1688 0.5044; neighbours 8 O at 2.70–3.50 Å
Y ×4 at 0.5017 0.1611 0.1175; neighbours 6 O at 2.24–2.33 Å
Mn ×4 at 0.5331 0.3280 0.8174; neighbours 4 O at 2.00–2.03 Å
Mn ×4 at 0.2296 0.4212 0.3074; neighbours 4 O at 2.01–2.07 Å
Mn ×4 at 0.7393 0.3953 0.3054; neighbours 4 O at 1.87–1.91 Å
Mn ×4 at 0.0072 0.0034 0.5581; neighbours 4 O at 2.03–2.08 Å
O ×4 at 0.5883 0.3270 0.0085; neighbours 2 Mn at 2.01–2.03 Å, 1 Y at 2.25 Å, 1 Ba at 2.71 Å
O ×4 at 0.2138 0.4529 0.4967; neighbours 2 Mn at 2.01–2.03 Å, 1 Y at 2.27 Å, 1 Ba at 2.72 Å
O ×4 at 0.7111 0.3822 0.4829; neighbours 2 Mn at 1.87–2.05 Å, 1 Y at 2.33 Å, 1 Ba at 2.70 Å
O ×4 at 0.5096 0.4988 0.2573; neighbours 4 Mn at 1.91–2.08 Å
O ×4 at 0.4521 0.0236 0.7156; neighbours 2 Mn at 1.91–2.07 Å, 1 Y at 2.32 Å, 1 Ba at 2.77 Å
O ×4 at 0.7424 0.2288 0.2679; neighbours 2 Mn at 1.89–2.00 Å, 1 Y at 2.27 Å, 2 Ba at 2.99–3.50 Å
O ×4 at 0.2586 0.2580 0.2267; neighbours 2 Mn at 2.00–2.01 Å, 1 Y at 2.24 Å, 2 Ba at 2.86–3.41 Å
Volume 184.5 Å³ per formula unit, formation energy -2.531 eV/atom

Li4UC3O11
Space group P-3c1 (No. 165), 76 atoms in the conventional cell
Cell: a = 8.783 Å, c = 12.304 Å
Li ×12 at 0.6862 0.1100 0.8719; neighbours 5 O at 2.02–2.46 Å
Li ×2 at 0.0000 0.0000 0.5000; neighbours 6 O at 2.29 Å
Li ×2 at 0.0000 0.0000 0.7500; neighbours 6 O at 2.35 Å
U ×4 at 0.6667 0.3333 0.6290; neighbours 8 O at 1.81–2.41 Å
C ×12 at 0.2599 0.9437 0.8732; neighbours 3 O at 1.25–1.30 Å
O ×12 at 0.6372 0.8580 0.8602; neighbours 1 C at 1.30 Å, 1 Li at 2.04 Å, 1 U at 2.34 Å
O ×12 at 0.4193 0.9731 0.8798; neighbours 1 C at 1.29 Å, 1 Li at 2.03 Å, 1 U at 2.41 Å
O ×12 at 0.2216 0.0632 0.8791; neighbours 1 C at 1.25 Å, 3 Li at 2.02–2.35 Å
O ×4 at 0.6667 0.3333 0.4818; neighbours 1 U at 1.81 Å, 3 Li at 2.46 Å
O ×4 at 0.6667 0.3333 0.7769; neighbours 1 U at 1.82 Å, 3 Li at 2.36 Å
Volume 205.5 Å³ per formula unit, formation energy -2.222 eV/atom

Eu2W3O12
Space group C2/c (No. 15), 68 atoms in the conventional cell
Cell: a = 7.658 Å, b = 11.402 Å, c = 11.386 Å, β = 109.38 °
Eu ×8 at 0.3338 0.6232 0.9066; neighbours 8 O at 2.35–2.44 Å
W ×4 at 0.0000 0.8676 0.7500; neighbours 4 O at 1.76–1.81 Å
W ×8 at 0.1454 0.6070 0.5512; neighbours 5 O at 1.74–2.15 Å
O ×8 at 0.6674 0.4575 0.7208; neighbours 1 W at 1.76 Å, 1 Eu at 2.38 Å
O ×8 at 0.1274 0.7902 0.8914; neighbours 1 W at 1.81 Å, 2 Eu at 2.43 Å
O ×8 at 0.2235 0.6814 0.6972; neighbours 1 W at 1.78 Å, 1 Eu at 2.35 Å
O ×8 at 0.3641 0.5480 0.5411; neighbours 1 W at 1.84 Å, 2 Eu at 2.35–2.44 Å
O ×8 at 0.0594 0.5365 0.9216; neighbours 2 W at 1.88–2.15 Å, 1 Eu at 2.38 Å
O ×8 at 0.9471 0.2844 0.5600; neighbours 1 W at 1.74 Å, 1 Eu at 2.43 Å
Volume 234.4 Å³ per formula unit, formation energy -2.677 eV/atom